## Polymorphs of Pt3Ge2 (calculated, from a machine-learned potential, ±7 meV/atom)

1) Cmcm, 78.8 Å³ per formula unit, relative energy 8 meV/atom
   Ge: 8 Pt at 2.59–2.63 Å
   Ge: 7 Pt at 2.53–2.54 Å
   Pt: 5 Ge at 2.53–2.59 Å, 4 Pt at 2.77–2.80 Å
   Pt: 5 Ge at 2.54–2.63 Å, 5 Pt at 2.77–2.91 Å
2) Pnma, 78.4 Å³ per formula unit, relative energy 0 meV/atom
   Ge: 7 Pt at 2.53–2.55 Å
   Ge: 7 Pt at 2.52–2.55 Å
   Ge: 8 Pt at 2.57–2.66 Å
   Pt: 5 Ge at 2.55–2.62 Å, 5 Pt at 2.77–2.96 Å
   Pt: 5 Ge at 2.55–2.61 Å, 5 Pt at 2.77–2.96 Å
   Pt: 5 Ge at 2.53–2.66 Å, 5 Pt at 2.77–2.91 Å
   Pt: 5 Ge at 2.52–2.64 Å, 5 Pt at 2.77–2.92 Å

* * *

## Polymorphs of Pt3H (±3 kJ/mol)

a) R3m, 54.9 Å³ per formula unit, relative energy 60.6 kJ/mol
   H: 3 Pt at 1.80 Å
   Pt: 1 H at 1.80 Å

b) P-1, 48.6 Å³ per formula unit, relative energy 0.0 kJ/mol
   H: 4 Pt at 1.79–1.87 Å
   Pt: 2 H at 1.85–1.87 Å
   Pt: 1 H at 1.81 Å
   Pt: 1 H at 1.79 Å